## Crystal structure (calculated, from a machine-learned potential, ±0.03 eV/atom)

CaMnTi8P12O48
Space group R-3 (No. 148), 210 atoms in the conventional cell
Cell: a = 8.442 Å, c = 42.768 Å
Ca ×3 at 0.0000 0.0000 0.5000; neighbours 6 O at 2.41 Å
Ti ×6 at 0.3333 0.6667 0.3493; neighbours 6 O at 1.89–1.95 Å
Ti ×6 at 0.6667 0.3333 0.5128; neighbours 6 O at 1.90–1.96 Å
Ti ×6 at 0.0000 0.0000 0.4248; neighbours 6 O at 1.85–2.02 Å
Ti ×6 at 0.3333 0.6667 0.5940; neighbours 6 O at 1.86–2.03 Å
Mn ×3 at 0.6667 0.3333 0.3333; neighbours 6 O at 2.23 Å
P ×18 at 0.2911 0.2828 0.3727; neighbours 4 O at 1.51–1.54 Å
P ×18 at 0.6209 0.9503 0.5413; neighbours 4 O at 1.52–1.54 Å
O ×18 at 0.4838 0.6035 0.4634; neighbours 1 P at 1.52 Å, 1 Ti at 1.90 Å
O ×18 at 0.8273 0.2884 0.6262; neighbours 1 P at 1.52 Å, 1 Ti at 1.89 Å
O ×18 at 0.9683 0.7990 0.3440; neighbours 1 P at 1.51 Å, 1 Ti at 1.95 Å
O ×18 at 0.2717 0.4561 0.5144; neighbours 1 P at 1.52 Å, 1 Ti at 1.96 Å
O ×18 at 0.1762 0.9934 0.4561; neighbours 1 P at 1.54 Å, 1 Ti at 2.02 Å, 1 Ca at 2.41 Å
O ×18 at 0.5103 0.6771 0.6272; neighbours 1 P at 1.54 Å, 1 Ti at 2.03 Å, 1 Mn at 2.23 Å
O ×18 at 0.1959 0.1771 0.4025; neighbours 1 P at 1.53 Å, 1 Ti at 1.85 Å
O ×18 at 0.5184 0.8591 0.5718; neighbours 1 P at 1.54 Å, 1 Ti at 1.86 Å
Volume 879.9 Å³ per formula unit, formation energy −2.849 eV/atom